# Relaxed crystal structures (computed, machine-learned potential, ±5 kJ/mol per atom)

### Li3CuF4
Space group Pmn2_1 (No. 31), 16 atoms in the conventional cell
Cell: a = 6.264 Å, b = 5.425 Å, c = 5.035 Å
Li ×2 at 0.5000 0.1769 0.4956; neighbours 4 F at 1.84–1.87 Å
Li ×4 at 0.2512 0.6631 0.4951; neighbours 4 F at 1.85–1.88 Å
Cu ×2 at 0.5000 0.8388 0.9984; neighbours 4 F at 2.08 Å
F ×2 at 0.5000 0.2011 0.8630; neighbours 3 Li at 1.85 Å, 1 Cu at 2.08 Å
F ×2 at 0.5000 0.8416 0.4133; neighbours 3 Li at 1.87 Å, 1 Cu at 2.09 Å
F ×4 at 0.2693 0.3462 0.3621; neighbours 3 Li at 1.84 Å, 1 Cu at 2.08 Å
Volume 85.5 Å³ per formula unit, formation energy -2049 kJ/mol

### Ce4B2N5
Space group C2/m (No. 12), 22 atoms in the conventional cell
Cell: a = 12.332 Å, b = 3.572 Å, c = 9.005 Å, β = 129.66 °
Ce ×4 at 0.9246 0.0000 0.1568; neighbours 6 N at 2.43–2.60 Å
Ce ×4 at 0.3122 0.0000 0.3853; neighbours 7 N at 2.40–2.68 Å
B ×4 at 0.0882 0.5000 0.1092; neighbours 2 N at 1.48 Å, 1 B at 1.77 Å
N ×4 at 0.2040 0.5000 0.1012; neighbours 1 B at 1.48 Å, 5 Ce at 2.43–2.68 Å
N ×2 at 0.0000 0.0000 0.5000; neighbours 6 Ce at 2.56–2.60 Å
N ×4 at 0.1183 0.5000 0.2972; neighbours 1 B at 1.48 Å, 5 Ce at 2.40–2.67 Å
Volume 152.7 Å³ per formula unit, formation energy -1588 kJ/mol

### Fe2TiSe4
Space group Cm (No. 8), 14 atoms in the conventional cell
Cell: a = 13.195 Å, b = 3.558 Å, c = 6.326 Å, β = 117.48 °
Ti ×2 at 0.2532 0.0000 0.2981; neighbours 6 Se at 2.47–2.72 Å
Fe ×2 at 0.4987 0.5000 0.0047; neighbours 6 Se at 2.52–2.61 Å
Fe ×2 at 0.2465 0.5000 0.6988; neighbours 6 Se at 2.49–2.73 Å
Se ×2 at 0.1357 0.5000 0.9722; neighbours 3 Fe at 2.61–2.73 Å, 2 Ti at 2.62 Å
Se ×2 at 0.3633 0.0000 0.0254; neighbours 4 Fe at 2.57–2.62 Å, 1 Ti at 2.72 Å
Se ×2 at 0.3911 0.5000 0.5485; neighbours 2 Fe at 2.49–2.56 Å, 2 Ti at 2.52 Å
Se ×2 at 0.1118 0.0000 0.4523; neighbours 1 Ti at 2.47 Å, 3 Fe at 2.49–2.52 Å
Volume 131.7 Å³ per formula unit, formation energy -475 kJ/mol

### LiUAsO6
Space group P-1 (No. 2), 36 atoms in the conventional cell
Cell: a = 5.101 Å, b = 10.009 Å, c = 11.030 Å, α = 65.80 °, β = 77.39 °, γ = 75.36 °
Li ×2 at 0.6951 0.6222 0.2292; neighbours 4 O at 2.00–2.03 Å
Li ×2 at 0.8374 0.9069 0.7070; neighbours 4 O at 1.90–2.14 Å
U ×2 at 0.2642 0.7196 0.5194; neighbours 6 O at 1.77–2.33 Å
U ×2 at 0.7622 0.2007 0.0179; neighbours 7 O at 1.79–2.64 Å
As ×2 at 0.7712 0.8933 0.2709; neighbours 4 O at 1.67 Å
As ×2 at 0.2996 0.4176 0.2164; neighbours 4 O at 1.67–1.69 Å
O ×2 at 0.6837 0.1207 0.4618; neighbours 1 U at 1.78 Å
O ×2 at 0.1188 0.2867 0.3257; neighbours 1 As at 1.69 Å, 1 Li at 2.06 Å, 1 U at 2.29 Å
O ×2 at 0.9876 0.8138 0.8833; neighbours 1 U at 1.79 Å, 1 Li at 2.01 Å
O ×2 at 0.7939 0.4372 0.5002; neighbours 1 U at 1.77 Å
O ×2 at 0.9145 0.9087 0.1139; neighbours 1 As at 1.69 Å, 2 U at 2.32–2.64 Å
O ×2 at 0.4582 0.9479 0.7673; neighbours 1 As at 1.67 Å, 1 Li at 1.90 Å, 1 U at 2.43 Å
O ×2 at 0.4842 0.7802 0.0851; neighbours 1 U at 1.80 Å, 1 Li at 2.00 Å
O ×2 at 0.4752 0.5585 0.7055; neighbours 1 As at 1.69 Å, 1 Li at 2.00 Å, 1 U at 2.31 Å
O ×2 at 0.9932 0.1082 0.6431; neighbours 1 As at 1.68 Å, 1 Li at 2.14 Å, 1 U at 2.29 Å
O ×2 at 0.5374 0.6407 0.9063; neighbours 1 As at 1.67 Å, 1 U at 2.20 Å
O ×2 at 0.3714 0.2593 0.6519; neighbours 1 As at 1.68 Å, 1 Li at 2.03 Å, 1 U at 2.33 Å
O ×2 at 0.0905 0.5828 0.1533; neighbours 1 As at 1.69 Å, 1 Li at 2.01 Å, 1 U at 2.38 Å
Volume 123.2 Å³ per formula unit, formation energy -2164 kJ/mol

### SbNSF6
Space group Pbca (No. 61), 72 atoms in the conventional cell
Cell: a = 8.410 Å, b = 10.169 Å, c = 13.737 Å
Sb ×8 at 0.7793 0.5166 0.6248; neighbours 6 F at 1.86–1.89 Å
S ×8 at 0.6981 0.2400 0.3848; neighbours 1 N at 1.43 Å
N ×8 at 0.6521 0.6746 0.3806; neighbours 1 S at 1.43 Å
F ×8 at 0.9700 0.0793 0.1357; neighbours 1 Sb at 1.88 Å
F ×8 at 0.0939 0.8828 0.3885; neighbours 1 Sb at 1.87 Å
F ×8 at 0.2374 0.0644 0.4961; neighbours 1 Sb at 1.89 Å
F ×8 at 0.3278 0.8830 0.8094; neighbours 1 Sb at 1.86 Å
F ×8 at 0.3932 0.8515 0.4416; neighbours 1 Sb at 1.88 Å
F ×8 at 0.3241 0.5978 0.7549; neighbours 1 Sb at 1.89 Å
Volume 146.8 Å³ per formula unit, formation energy -1476 kJ/mol

### BaGa4O7
Space group C2/c (No. 15), 48 atoms in the conventional cell
Cell: a = 13.604 Å, b = 9.372 Å, c = 5.765 Å, β = 104.66 °
Ba ×4 at 0.5000 0.8090 0.7500; neighbours 7 O at 2.66–2.96 Å
Ga ×8 at 0.1212 0.9367 0.7779; neighbours 4 O at 1.79–1.88 Å
Ga ×8 at 0.3269 0.0873 0.7062; neighbours 4 O at 1.81–1.87 Å
O ×8 at 0.1864 0.0600 0.6071; neighbours 3 Ga at 1.87 Å
O ×8 at 0.3785 0.9631 0.9548; neighbours 2 Ga at 1.83–1.84 Å, 2 Ba at 2.68–2.96 Å
O ×8 at 0.3729 0.2589 0.8324; neighbours 2 Ga at 1.79–1.81 Å, 1 Ba at 2.66 Å
O ×4 at 0.5000 0.5234 0.7500; neighbours 2 Ga at 1.81 Å, 1 Ba at 2.68 Å
Volume 177.8 Å³ per formula unit, formation energy -2853 kJ/mol